# Crystal structures (calculated, from a machine-learned potential, ±0.03 eV per atom)

### Ca3SmMn4O12
Space group Pm (No. 6), 20 atoms in the conventional cell
Cell: a = 5.278 Å, b = 7.481 Å, c = 5.328 Å, β = 90.05 °
Ca ×1 at 0.0076 0.0000 0.0407; neighbours 10 O at 2.32–2.99 Å
Ca ×1 at 0.5075 0.5000 0.4602; neighbours 10 O at 2.32–2.99 Å
Ca ×1 at 0.9913 0.5000 0.9610; neighbours 10 O at 2.31–3.01 Å
Sm ×1 at 0.4928 0.0000 0.5424; neighbours 12 O at 2.32–3.19 Å
Mn ×2 at 0.5007 0.2528 0.0019; neighbours 6 O at 1.89–1.93 Å
Mn ×2 at 0.9990 0.7470 0.4999; neighbours 6 O at 1.89–1.93 Å
O ×2 at 0.2156 0.2070 0.7839; neighbours 2 Mn at 1.93 Å, 2 Ca at 2.34–2.66 Å, 1 Sm at 2.49 Å
O ×2 at 0.2906 0.7880 0.2902; neighbours 2 Mn at 1.92 Å, 1 Sm at 2.34 Å, 2 Ca at 2.55–2.60 Å
O ×2 at 0.7899 0.7128 0.2112; neighbours 2 Mn at 1.91 Å, 3 Ca at 2.33–2.60 Å, 1 Sm at 3.19 Å
O ×2 at 0.7061 0.2819 0.7073; neighbours 2 Mn at 1.91 Å, 2 Ca at 2.34–2.60 Å, 1 Sm at 2.55 Å
O ×1 at 0.5712 0.0000 0.9882; neighbours 2 Mn at 1.93 Å, 2 Ca at 2.32–2.99 Å, 2 Sm at 2.41–2.98 Å
O ×1 at 0.9281 0.0000 0.4854; neighbours 2 Mn at 1.93 Å, 2 Sm at 2.32–3.00 Å, 2 Ca at 2.41–2.99 Å
O ×1 at 0.4265 0.5000 0.0136; neighbours 2 Mn at 1.89 Å, 4 Ca at 2.31–2.99 Å
O ×1 at 0.0713 0.5000 0.5195; neighbours 2 Mn at 1.89 Å, 4 Ca at 2.32–3.01 Å
Volume 210.4 Å³ per formula unit, formation energy -53.54 eV per formula unit

---

### CaSmMnSnO6
Space group P-1 (No. 2), 20 atoms in the conventional cell
Cell: a = 5.447 Å, b = 5.533 Å, c = 8.736 Å, α = 95.68 °, β = 91.76 °, γ = 91.77 °
Ca ×2 at 0.5478 0.5242 0.7234; neighbours 7 O at 2.25–2.60 Å
Sm ×1 at 0.0000 0.5000 0.0000; neighbours 6 O at 2.24–2.34 Å
Sm ×1 at 0.5000 0.0000 0.5000; neighbours 6 O at 2.23–2.48 Å
Mn ×1 at 0.5000 0.0000 0.0000; neighbours 6 O at 1.93–2.56 Å
Mn ×1 at 0.0000 0.5000 0.5000; neighbours 4 O at 1.84–1.96 Å
Sn ×2 at 0.0427 0.9744 0.7778; neighbours 6 O at 1.99–2.83 Å
O ×2 at 0.2165 0.1698 0.0743; neighbours 1 Mn at 1.93 Å, 2 Sn at 2.13–2.83 Å, 1 Sm at 2.34 Å, 1 Ca at 2.60 Å
O ×2 at 0.6965 0.3471 0.4627; neighbours 1 Mn at 1.84 Å, 1 Sm at 2.23 Å, 2 Ca at 2.25–2.55 Å
O ×2 at 0.7180 0.2499 0.1086; neighbours 1 Mn at 1.95 Å, 1 Sn at 2.12 Å, 1 Sm at 2.32 Å, 1 Ca at 2.39 Å
O ×2 at 0.1531 0.2177 0.3938; neighbours 1 Mn at 1.96 Å, 1 Sn at 2.01 Å, 1 Ca at 2.45 Å, 1 Sm at 2.48 Å
O ×2 at 0.8825 0.2917 0.7754; neighbours 1 Sn at 1.99 Å, 1 Sm at 2.24 Å, 1 Ca at 2.32 Å
O ×2 at 0.3646 0.1390 0.7404; neighbours 1 Sn at 2.00 Å, 1 Sm at 2.31 Å, 1 Ca at 2.35 Å, 1 Mn at 2.56 Å
Volume 130.9 Å³ per formula unit, formation energy -26.31 eV per formula unit

---

### CaSmMnSnO6
Space group P1 (No. 1), 10 atoms in the conventional cell
Cell: a = 5.428 Å, b = 5.451 Å, c = 5.542 Å, α = 62.17 °, β = 60.73 °, γ = 89.98 °
Ca ×1 at 0.2457 0.7748 0.4922; neighbours 8 O at 2.28–3.14 Å
Sm ×1 at 0.7347 0.2232 0.5081; neighbours 10 O at 2.24–3.21 Å
Mn ×1 at 0.9996 0.0024 0.9965; neighbours 6 O at 1.91–2.26 Å
Sn ×1 at 0.4984 0.4991 0.0020; neighbours 6 O at 2.01–2.07 Å
O ×1 at 0.2823 0.3631 0.4789; neighbours 1 Sn at 2.01 Å, 1 Mn at 2.21 Å, 1 Ca at 2.28 Å, 2 Sm at 2.63–2.98 Å
O ×1 at 0.7487 0.6264 0.5244; neighbours 1 Sn at 2.03 Å, 2 Sm at 2.24–3.21 Å, 1 Mn at 2.26 Å, 2 Ca at 2.71–2.91 Å
O ×1 at 0.6949 0.1785 0.1220; neighbours 1 Mn at 1.91 Å, 1 Sn at 2.06 Å, 2 Sm at 2.37–3.19 Å, 1 Ca at 2.43 Å
O ×1 at 0.3050 0.8192 0.8798; neighbours 1 Mn at 1.93 Å, 1 Sn at 2.05 Å, 1 Sm at 2.37 Å, 2 Ca at 2.44–3.14 Å
O ×1 at 0.1757 0.1857 0.1241; neighbours 1 Mn at 1.93 Å, 1 Sn at 2.05 Å, 2 Sm at 2.39–3.18 Å, 1 Ca at 2.41 Å
O ×1 at 0.8151 0.8276 0.8721; neighbours 1 Mn at 1.92 Å, 1 Sn at 2.07 Å, 1 Sm at 2.39 Å, 1 Ca at 2.39 Å
Volume 120.8 Å³ per formula unit, formation energy -27.48 eV per formula unit

---

### CaSm4Mn2Ti2O12
Space group P1 (No. 1), 21 atoms in the conventional cell
Cell: a = 5.896 Å, b = 6.202 Å, c = 7.446 Å, α = 90.07 °, β = 92.99 °, γ = 97.85 °
Ca ×1 at 0.3963 0.7075 0.8465; neighbours 6 O at 2.18–2.47 Å
Sm ×1 at 0.9708 0.0700 0.2508; neighbours 8 O at 2.30–3.06 Å
Sm ×1 at 0.5673 0.5627 0.2610; neighbours 6 O at 2.24–2.47 Å
Sm ×1 at 0.9629 0.9221 0.7507; neighbours 8 O at 2.27–2.77 Å
Sm ×1 at 0.6540 0.3638 0.7037; neighbours 7 O at 2.19–2.65 Å
Ti ×1 at 0.4589 0.9802 0.4847; neighbours 6 O at 1.94–2.12 Å
Ti ×1 at 0.9985 0.5031 0.0155; neighbours 6 O at 1.93–2.24 Å
Mn ×1 at 0.1313 0.5115 0.4850; neighbours 4 O at 2.01–2.11 Å
Mn ×1 at 0.4442 0.1080 0.0362; neighbours 5 O at 2.08–2.33 Å
O ×1 at 0.9057 0.4375 0.2708; neighbours 1 Ti at 2.03 Å, 1 Mn at 2.03 Å, 2 Sm at 2.24–2.37 Å
O ×1 at 0.5867 0.9334 0.2413; neighbours 1 Ti at 2.03 Å, 1 Mn at 2.08 Å, 2 Sm at 2.29 Å
O ×1 at 0.0408 0.5515 0.7381; neighbours 1 Mn at 2.01 Å, 1 Ti at 2.11 Å, 1 Ca at 2.29 Å, 2 Sm at 2.41 Å
O ×1 at 0.3880 0.0532 0.7532; neighbours 1 Ti at 2.12 Å, 1 Mn at 2.14 Å, 1 Ca at 2.26 Å, 2 Sm at 2.35–2.53 Å
O ×1 at 0.7983 0.1263 0.5413; neighbours 1 Ti at 2.10 Å, 3 Sm at 2.19–2.48 Å
O ×1 at 0.7236 0.6320 0.9620; neighbours 1 Ti at 1.93 Å, 1 Ca at 2.18 Å, 3 Sm at 2.47–2.69 Å
O ×1 at 0.1412 0.8493 0.4580; neighbours 1 Ti at 1.94 Å, 1 Mn at 2.10 Å, 2 Sm at 2.34–2.53 Å
O ×1 at 0.2986 0.3946 0.0464; neighbours 1 Ti at 1.98 Å, 1 Mn at 2.08 Å, 2 Sm at 2.33–3.06 Å, 1 Ca at 2.47 Å
O ×1 at 0.1514 0.8534 0.0367; neighbours 1 Mn at 2.17 Å, 1 Ti at 2.24 Å, 1 Ca at 2.34 Å, 2 Sm at 2.42–2.46 Å
O ×1 at 0.3568 0.2874 0.4239; neighbours 1 Mn at 2.11 Å, 1 Ti at 2.12 Å, 3 Sm at 2.35–2.74 Å
O ×1 at 0.8210 0.1883 0.9528; neighbours 1 Ti at 2.12 Å, 1 Mn at 2.33 Å, 3 Sm at 2.39–2.49 Å
O ×1 at 0.5787 0.6933 0.5747; neighbours 1 Ti at 2.10 Å, 3 Sm at 2.35–2.77 Å, 1 Ca at 2.35 Å
Volume 269.3 Å³ per formula unit, formation energy -64.97 eV per formula unit